Relaxed crystal structures (computed, from a machine-learned potential, ±1.2 kcal/mol per atom)

### ZnH7C3NO6
Space group C2 (No. 5), 72 atoms in the conventional cell
Cell: a = 12.537 Å, b = 7.237 Å, c = 8.219 Å, β = 90.06 °
Zn ×4 at 0.8334 0.4977 0.7419; neighbours 6 O at 2.08–2.13 Å
H ×4 at 0.7070 0.2944 0.4966; neighbours 1 C at 1.09 Å
H ×2 at 0.5000 0.9097 0.5000; neighbours 1 C at 1.09 Å
H ×4 at 0.7980 0.2043 0.0040; neighbours 1 C at 1.09 Å
H ×2 at 0.0000 0.5914 0.0000; neighbours 1 C at 1.09 Å
H ×4 at 0.5020 0.4968 0.6549; neighbours 1 N at 1.01 Å
H ×4 at 0.5763 0.4638 0.8194; neighbours 1 N at 1.03 Å
H ×4 at 0.5540 0.4007 0.1828; neighbours 1 N at 1.03 Å
H ×4 at 0.5204 0.6277 0.1828; neighbours 1 N at 1.03 Å
C ×4 at 0.7820 0.2170 0.4987; neighbours 1 H at 1.09 Å, 2 O at 1.26 Å
C ×2 at 0.5000 0.0610 0.5000; neighbours 1 H at 1.09 Å, 2 O at 1.26 Å
C ×4 at 0.7219 0.2778 0.0019; neighbours 1 H at 1.09 Å, 2 O at 1.26 Å
C ×2 at 0.0000 0.4405 0.0000; neighbours 1 H at 1.09 Å, 2 O at 1.26 Å
N ×4 at 0.5009 0.4973 0.7783; neighbours 4 H at 1.01–1.03 Å
O ×4 at 0.8496 0.2578 0.6059; neighbours 1 C at 1.26 Å, 1 Zn at 2.08 Å
O ×4 at 0.9448 0.6426 0.6055; neighbours 1 C at 1.26 Å, 1 Zn at 2.08 Å
O ×4 at 0.7047 0.5926 0.6062; neighbours 1 C at 1.26 Å, 1 Zn at 2.08 Å
O ×4 at 0.6532 0.2353 0.1067; neighbours 1 C at 1.26 Å, 1 Zn at 2.13 Å
O ×4 at 0.5543 0.8591 0.1068; neighbours 1 C at 1.26 Å, 1 Zn at 2.13 Å
O ×4 at 0.7914 0.8996 0.1051; neighbours 1 C at 1.26 Å, 1 Zn at 2.13 Å
Volume 186.4 Å³ per formula unit, formation energy -400 kcal/mol

### Zn2H16C4N18O7
Space group P2_12_12 (No. 18), 188 atoms in the conventional cell
Cell: a = 10.073 Å, b = 23.675 Å, c = 7.184 Å
Zn ×4 at 0.6362 0.0642 0.5182; neighbours 3 O at 2.08–2.13 Å, 3 N at 2.12–2.16 Å
Zn ×4 at 0.0030 0.1643 0.0296; neighbours 3 O at 2.05–2.14 Å, 3 N at 2.13–2.20 Å
H ×4 at 0.0720 0.4250 0.8325; neighbours 1 O at 0.97 Å
H ×4 at 0.6790 0.1092 0.8511; neighbours 1 O at 0.98 Å
H ×4 at 0.1500 0.4821 0.8305; neighbours 1 O at 0.99 Å
H ×4 at 0.4032 0.4503 0.5385; neighbours 1 O at 0.98 Å
H ×4 at 0.5114 0.2977 0.6260; neighbours 1 O at 0.97 Å
H ×4 at 0.8913 0.1020 0.5984; neighbours 1 O at 0.97 Å
H ×4 at 0.3153 0.4212 0.9029; neighbours 1 O at 0.97 Å
H ×4 at 0.3150 0.1993 0.5322; neighbours 1 N at 1.02 Å
H ×4 at 0.0008 0.8088 0.6739; neighbours 1 O at 0.98 Å
H ×4 at 0.4275 0.4445 0.0375; neighbours 1 O at 0.98 Å
H ×4 at 0.4425 0.1932 0.9359; neighbours 1 N at 1.03 Å
H ×4 at 0.0724 0.0115 0.7432; neighbours 1 O at 0.98 Å
H ×4 at 0.3829 0.3315 0.6452; neighbours 1 O at 0.98 Å
H ×4 at 0.5442 0.0785 0.8683; neighbours 1 O at 0.97 Å
H ×4 at 0.0875 0.1373 0.6834; neighbours 1 O at 0.99 Å
H ×4 at 0.4423 0.5218 0.7484; neighbours 1 O at 0.98 Å
C ×4 at 0.3057 0.1341 0.0132; neighbours 3 N at 1.33–1.37 Å
C ×4 at 0.0124 0.3140 0.5232; neighbours 3 N at 1.33–1.37 Å
C ×4 at 0.3478 0.1141 0.5377; neighbours 3 N at 1.33–1.37 Å
C ×4 at 0.2705 0.2340 0.0017; neighbours 3 N at 1.33–1.37 Å
N ×4 at 0.3173 0.0484 0.0920; neighbours 2 N at 1.29–1.35 Å
N ×4 at 0.3217 0.2859 0.0200; neighbours 1 C at 1.34 Å, 1 N at 1.35 Å, 1 Zn at 2.20 Å
N ×4 at 0.1829 0.1181 0.0571; neighbours 1 C at 1.33 Å, 1 N at 1.35 Å, 1 Zn at 2.13 Å
N ×4 at 0.3390 0.0250 0.5593; neighbours 2 N at 1.30–1.35 Å, 1 Zn at 2.15 Å
N ×4 at 0.1946 0.0636 0.1085; neighbours 2 N at 1.29–1.35 Å
N ×4 at 0.3925 0.0918 0.0320; neighbours 1 C at 1.34 Å, 1 N at 1.35 Å
N ×4 at 0.0476 0.2599 0.5435; neighbours 1 C at 1.34 Å, 1 N at 1.35 Å
N ×4 at 0.3844 0.1689 0.5045; neighbours 1 H at 1.02 Å, 2 C at 1.37 Å
N ×4 at 0.1404 0.2340 0.0350; neighbours 1 C at 1.33 Å, 1 N at 1.34 Å, 1 Zn at 2.15 Å
N ×4 at 0.2174 0.3184 0.0674; neighbours 2 N at 1.29–1.35 Å
N ×4 at 0.1116 0.2879 0.0775; neighbours 2 N at 1.29–1.34 Å
N ×4 at 0.3423 0.1871 0.9549; neighbours 1 H at 1.03 Å, 2 C at 1.37 Å
N ×4 at 0.2213 0.3134 0.5604; neighbours 2 N at 1.29–1.35 Å
N ×4 at 0.1171 0.3481 0.5335; neighbours 1 C at 1.33 Å, 1 N at 1.35 Å, 1 Zn at 2.12 Å
N ×4 at 0.1808 0.2616 0.5659; neighbours 2 N at 1.29–1.35 Å
N ×4 at 0.4217 0.0678 0.5138; neighbours 1 C at 1.34 Å, 1 N at 1.35 Å, 1 Zn at 2.16 Å
N ×4 at 0.2260 0.1011 0.5969; neighbours 1 N at 1.33 Å, 1 C at 1.33 Å
N ×4 at 0.2242 0.0449 0.6085; neighbours 2 N at 1.30–1.33 Å
O ×2 at 0.0000 0.0000 0.3339; neighbours 2 H at 0.98 Å
O ×4 at 0.1486 0.4434 0.7771; neighbours 2 H at 0.97–0.99 Å, 1 Zn at 2.13 Å
O ×4 at 0.0052 0.1543 0.7341; neighbours 2 H at 0.98–0.99 Å, 1 Zn at 2.14 Å
O ×4 at 0.6304 0.0759 0.8075; neighbours 2 H at 0.97 Å, 1 Zn at 2.10 Å
O ×4 at 0.3992 0.4124 0.9619; neighbours 2 H at 0.97 Å, 1 Zn at 2.10 Å
O ×4 at 0.4755 0.3308 0.6882; neighbours 2 H at 0.97 Å, 1 Zn at 2.05 Å
O ×4 at 0.8414 0.0733 0.5323; neighbours 2 H at 0.97 Å, 1 Zn at 2.08 Å
O ×2 at 0.0000 0.0000 0.8250; neighbours 2 H at 0.98 Å
Volume 428.3 Å³ per formula unit, formation energy -380 kcal/mol